## Reactions of solids, 0 K (calculated)

MgCl2 + CaSe ⟶ MgSe + CaCl2   -0.05 ± 0.15 eV
3 SrTe + 2 YBr3 ⟶ 3 SrBr2 + Y2Te3   -1.07 ± 0.4 eV
K2O + MgTe ⟶ K2Te + MgO   -4.03 ± 0.15 eV
2 ZnSe + ZrBr4 ⟶ 2 ZnBr2 + ZrSe2   -0.29 ± 0.3 eV
3 CdSe + Y2Te3 ⟶ 3 CdTe + Y2Se3   -1.24 ± 0.3 eV
3 Rb2Te + 2 AlCl3 ⟶ 6 RbCl + Al2Te3   -4.65 ± 0.5 eV


3 LiF + LaN = Li3N + LaF3
Formation energies (eV): LiF -6.424; LaN -2.821; Li3N -1.739; LaF3 -17.874.
ΔE = 1×(-1.739) + 1×(-17.874) − 3×(-6.424) − 1×(-2.821) ≈ 2.48 ± 0.3 eV

Sr3N2 + Sc2Se3 = 3 SrSe + 2 ScN
Formation energies (eV): Sr3N2 -2.9639; Sc2Se3 -9.8493; SrSe -4.7622; ScN -4.2714.
ΔE = 3×(-4.7622) + 2×(-4.2714) − 1×(-2.9639) − 1×(-9.8493) ≈ -10.02 ± 0.3 eV


2 MgF2 + ZrSe2 → 2 MgSe + ZrF4   45 ± 6 kcal/mol
4 KF + HfSe2 → 2 K2Se + HfF4   8 ± 8 kcal/mol
3 CaBr2 + 2 ScF3 → 3 CaF2 + 2 ScBr3   48 ± 3 kcal/mol
3 SrO + Sc2Te3 → 3 SrTe + Sc2O3   -149 ± 8 kcal/mol
2 RbCl + ZnSe → Rb2Se + ZnCl2   64 ± 4 kcal/mol
3 Ag2S + 2 GaI3 → 6 AgI + Ga2S3   -61 ± 9 kcal/mol
2 Cs2S + HfSe2 → 2 Cs2Se + HfS2   -23 ± 6 kcal/mol
3 Na2Te + 2 GaBr3 → 6 NaBr + Ga2Te3   -147 ± 12 kcal/mol


2 La2Se3 + 3 HfCl4 = 4 LaCl3 + 3 HfSe2
Formation energies (eV): La2Se3 -11.52; HfCl4 -10.40; LaCl3 -11.15; HfSe2 -4.61.
ΔE = 4×(-11.15) + 3×(-4.61) − 2×(-11.52) − 3×(-10.40) = -4.19 ± 0.8 eV

3 Cs2Se + La2O3 = 3 Cs2O + La2Se3
Formation energies (eV): Cs2Se -3.876; La2O3 -18.572; Cs2O -3.516; La2Se3 -11.515.
ΔE = 3×(-3.516) + 1×(-11.515) − 3×(-3.876) − 1×(-18.572) ≈ 8.14 ± 0.4 eV

3 Cs2O + Y2Se3 = 3 Cs2Se + Y2O3
Formation energies (eV): Cs2O -3.52; Y2Se3 -10.98; Cs2Se -3.88; Y2O3 -19.94.
ΔE = 3×(-3.88) + 1×(-19.94) − 3×(-3.52) − 1×(-10.98) = -10.04 ± 0.4 eV

3 Ag2O + 2 GaCl3 = 6 AgCl + Ga2O3
Formation energies (eV): Ag2O -0.36; GaCl3 -5.41; AgCl -1.32; Ga2O3 -11.39.
ΔE = 6×(-1.32) + 1×(-11.39) − 3×(-0.36) − 2×(-5.41) = -7.41 ± 0.3 eV

BaSe + CdCl2 = BaCl2 + CdSe
Formation energies (eV): BaSe -4.79; CdCl2 -4.09; BaCl2 -8.97; CdSe -1.51.
ΔE = 1×(-8.97) + 1×(-1.51) − 1×(-4.79) − 1×(-4.09) = -1.60 ± 0.15 eV

2 AlF3 + Y2S3 = Al2S3 + 2 YF3
Formation energies (eV): AlF3 -15.7026; Y2S3 -12.1830; Al2S3 -6.6146; YF3 -17.9745.
ΔE = 1×(-6.6146) + 2×(-17.9745) − 2×(-15.7026) − 1×(-12.1830) ≈ 1.02 ± 0.3 eV

4 LiF + ZrSe2 = 2 Li2Se + ZrF4
Formation energies (eV): LiF -6.424; ZrSe2 -4.563; Li2Se -4.360; ZrF4 -19.887.
ΔE = 2×(-4.360) + 1×(-19.887) − 4×(-6.424) − 1×(-4.563) ≈ 1.65 ± 0.3 eV

2 LiBr + Na2S = Li2S + 2 NaBr
Formation energies (eV): LiBr -3.57; Na2S -3.85; Li2S -4.63; NaBr -3.68.
ΔE = 1×(-4.63) + 2×(-3.68) − 2×(-3.57) − 1×(-3.85) = -1.00 ± 0.16 eV


3 SrF2 + Nd2Se3 → 3 SrSe + 2 NdF3   -0.18 ± 0.4 eV
3 ZnO + 2 NdI3 → 3 ZnI2 + Nd2O3   -2.21 ± 0.2 eV
3 BaI2 + 2 LuBr3 → 3 BaBr2 + 2 LuI3   0.10 ± 0.12 eV
2 LiI + CaCl2 → 2 LiCl + CaI2   -0.13 ± 0.05 eV
CaSe + ZnF2 → CaF2 + ZnSe   -1.99 ± 0.15 eV
2 Na3N + Al2S3 → 3 Na2S + 2 AlN   -13.10 ± 0.4 eV


3 K2O + Al2Te3 -> 3 K2Te + Al2O3
Formation energies (kJ/mol): K2O -350; Al2Te3 -273; K2Te -343; Al2O3 -1685.
ΔE = 3×(-343) + 1×(-1685) − 3×(-350) − 1×(-273) = -1391 ± 40 kJ/mol

Cs2Te + Ag2S -> Cs2S + Ag2Te
Formation energies (kJ/mol): Cs2Te -354.6; Ag2S -29.8; Cs2S -361.1; Ag2Te -32.9.
ΔE = 1×(-361.1) + 1×(-32.9) − 1×(-354.6) − 1×(-29.8) ≈ -10 ± 17 kJ/mol

KI + AgBr -> KBr + AgI
Formation energies (kJ/mol): KI -328.7; AgBr -93.9; KBr -386.9; AgI -62.3.
ΔE = 1×(-386.9) + 1×(-62.3) − 1×(-328.7) − 1×(-93.9) ≈ -27 ± 3 kJ/mol

2 GaF3 + Y2S3 -> Ga2S3 + 2 YF3
Formation energies (kJ/mol): GaF3 -1135; Y2S3 -1175; Ga2S3 -418; YF3 -1734.
ΔE = 1×(-418) + 2×(-1734) − 2×(-1135) − 1×(-1175) = -441 ± 30 kJ/mol

6 NaCl + Lu2S3 -> 3 Na2S + 2 LuCl3
Formation energies (kJ/mol): NaCl -412.8; Lu2S3 -1127.9; Na2S -371.7; LuCl3 -953.2.
ΔE = 3×(-371.7) + 2×(-953.2) − 6×(-412.8) − 1×(-1127.9) ≈ 583 ± 40 kJ/mol

6 LiI + La2Se3 -> 3 Li2Se + 2 LaI3
Formation energies (kJ/mol): LiI -272.1; La2Se3 -1111.0; Li2Se -420.7; LaI3 -673.3.
ΔE = 3×(-420.7) + 2×(-673.3) − 6×(-272.1) − 1×(-1111.0) ≈ 135 ± 50 kJ/mol

3 SrBr2 + 2 GaF3 -> 3 SrF2 + 2 GaBr3
Formation energies (kJ/mol): SrBr2 -710; GaF3 -1135; SrF2 -1232; GaBr3 -373.
ΔE = 3×(-1232) + 2×(-373) − 3×(-710) − 2×(-1135) = -42 ± 12 kJ/mol

Li2Se + CdO -> Li2O + CdSe
Formation energies (kJ/mol): Li2Se -420.7; CdO -256.8; Li2O -601.0; CdSe -145.3.
ΔE = 1×(-601.0) + 1×(-145.3) − 1×(-420.7) − 1×(-256.8) ≈ -69 ± 14 kJ/mol

Na2S + BaCl2 -> 2 NaCl + BaS
Formation energies (kJ/mol): Na2S -372; BaCl2 -865; NaCl -413; BaS -473.
ΔE = 2×(-413) + 1×(-473) − 1×(-372) − 1×(-865) = -62 ± 13 kJ/mol

2 Nd2Se3 + 3 ZrI4 -> 4 NdI3 + 3 ZrSe2
Formation energies (kJ/mol): Nd2Se3 -1063.93; ZrI4 -498.34; NdI3 -593.87; ZrSe2 -440.28.
ΔE = 4×(-593.87) + 3×(-440.28) − 2×(-1063.93) − 3×(-498.34) ≈ -73 ± 70 kJ/mol